Crystal structures (computed, machine-learned potential, ±0.05 eV/atom)

Li4Co3Cr3W2O16
Space group Cm (No. 8), 56 atoms in the conventional cell
Cell: a = 10.063 Å, b = 5.810 Å, c = 9.494 Å, β = 90.50 °
Li ×2 at 0.3303 0.0000 0.0883; neighbours 4 O at 1.89–1.93 Å
Li ×2 at 0.0044 0.0000 0.0122; neighbours 4 O at 1.76–2.00 Å
Li ×2 at 0.9984 0.0000 0.5096; neighbours 4 O at 1.75–1.96 Å
Li ×2 at 0.6645 0.0000 0.5962; neighbours 4 O at 1.94–2.00 Å
Cr ×4 at 0.4170 0.7530 0.7863; neighbours 6 O at 1.93–2.09 Å
Cr ×2 at 0.8257 0.0000 0.2836; neighbours 6 O at 1.91–2.08 Å
Co ×2 at 0.1738 0.0000 0.7865; neighbours 6 O at 1.88–1.99 Å
Co ×4 at 0.5831 0.7568 0.2848; neighbours 6 O at 1.91–2.23 Å
W ×2 at 0.3299 0.0000 0.5121; neighbours 6 O at 1.81–2.06 Å
W ×2 at 0.6660 0.0000 0.0122; neighbours 6 O at 1.85–2.00 Å
O ×4 at 0.4021 0.7524 0.4178; neighbours 1 W at 1.85 Å, 1 Li at 1.96 Å, 1 Cr at 2.08 Å, 1 Co at 2.23 Å
O ×2 at 0.4793 0.0000 0.6575; neighbours 1 Li at 1.96 Å, 2 Cr at 1.99 Å, 1 W at 2.03 Å
O ×2 at 0.3346 0.0000 0.8895; neighbours 1 Co at 1.88 Å, 1 Li at 1.89 Å, 2 Cr at 1.93 Å
O ×2 at 0.0055 0.0000 0.6940; neighbours 1 Li at 1.75 Å, 1 Co at 1.90 Å, 2 Cr at 1.93 Å
O ×2 at 0.9965 0.0000 0.1975; neighbours 1 Li at 1.76 Å, 1 Cr at 1.91 Å, 2 Co at 1.91 Å
O ×4 at 0.2583 0.7831 0.6651; neighbours 1 Co at 1.91 Å, 1 Cr at 1.97 Å, 1 Li at 2.00 Å, 1 W at 2.06 Å
O ×2 at 0.8350 0.0000 0.9035; neighbours 1 Li at 1.98 Å, 1 W at 2.00 Å, 2 Cr at 2.02 Å
O ×2 at 0.1689 0.0000 0.4265; neighbours 1 W at 1.81 Å, 1 Li at 1.90 Å, 2 Co at 2.18 Å
O ×4 at 0.7483 0.7848 0.1455; neighbours 1 Li at 1.93 Å, 1 W at 1.96 Å, 1 Cr at 1.97 Å, 1 Co at 2.14 Å
O ×2 at 0.6649 0.0000 0.3920; neighbours 2 Co at 1.92 Å, 1 Cr at 1.93 Å, 1 Li at 1.94 Å
O ×4 at 0.5945 0.7489 0.9025; neighbours 1 W at 1.93 Å, 1 Co at 1.99 Å, 1 Li at 2.00 Å, 1 Cr at 2.09 Å
O ×2 at 0.5179 0.0000 0.1270; neighbours 1 W at 1.85 Å, 1 Li at 1.92 Å, 2 Co at 2.16 Å
Volume 277.5 Å³ per formula unit, formation energy -2.077 eV/atom

PbH4NI3
Space group Pnma (No. 62), 36 atoms in the conventional cell
Cell: a = 10.318 Å, b = 4.708 Å, c = 16.903 Å
H ×4 at 0.5159 0.2500 0.7884; neighbours 1 N at 1.02 Å
H ×4 at 0.4683 0.2500 0.8830; neighbours 1 N at 1.03 Å
H ×8 at 0.3816 0.0740 0.8139; neighbours 1 N at 1.03 Å
Pb ×4 at 0.1646 0.2500 0.0621; neighbours 6 I at 3.07–3.30 Å
I ×4 at 0.9703 0.7500 0.1152; neighbours 3 Pb at 3.22–3.30 Å
I ×4 at 0.2884 0.2500 0.2275; neighbours 1 Pb at 3.07 Å
I ×4 at 0.3446 0.7500 0.9938; neighbours 2 Pb at 3.21 Å
N ×4 at 0.4372 0.2500 0.8254; neighbours 4 H at 1.02 Å
Volume 205.2 Å³ per formula unit, formation energy -0.508 eV/atom